Relaxed crystal structures (computed, ±0.03 eV per atom)

Ca3Si2O7
Space group Ima2 (No. 46), 96 atoms in the conventional cell
Cell: a = 21.920 Å, b = 5.068 Å, c = 11.408 Å
Ca ×8; neighbours 6 O at 2.22–2.47 Å
Ca ×4; neighbours 8 O at 2.35–2.61 Å
Ca ×8; neighbours 6 O at 2.32–2.44 Å
Ca ×4; neighbours 6 O at 2.31–2.50 Å
Si ×4; neighbours 4 O at 1.62–1.65 Å
Si ×8; neighbours 4 O at 1.61–1.70 Å
Si ×4; neighbours 4 O at 1.59–1.67 Å
O ×8; neighbours 1 Si at 1.61 Å, 3 Ca at 2.32–2.60 Å
O ×8; neighbours 1 Si at 1.61 Å, 3 Ca at 2.34–2.61 Å
O ×4; neighbours 1 Si at 1.65 Å, 3 Ca at 2.31–2.37 Å
O ×8; neighbours 2 Si at 1.67–1.70 Å, 2 Ca at 2.47–2.55 Å
O ×8; neighbours 1 Si at 1.59 Å, 2 Ca at 2.22–2.35 Å
O ×8; neighbours 1 Si at 1.64 Å, 3 Ca at 2.25–2.43 Å
O ×4; neighbours 1 Si at 1.62 Å, 3 Ca at 2.42–2.50 Å
O ×8; neighbours 1 Si at 1.63 Å, 3 Ca at 2.34–2.44 Å
Volume 158.4 Å³ per formula unit, formation energy −41.22 eV per formula unit

CaSiO4
Space group Fdd2 (No. 43), 96 atoms in the conventional cell
Cell: a = 12.018 Å, b = 20.271 Å, c = 5.971 Å
Ca ×16; neighbours 6 O at 2.25–2.97 Å
Si ×16; neighbours 4 O at 1.58–1.68 Å
O ×8; neighbours 2 Si at 1.64 Å
O ×16; neighbours 1 Si at 1.58 Å, 2 Ca at 2.25–2.29 Å
O ×16; neighbours 1 Si at 1.61 Å, 2 Ca at 2.32 Å
O ×16; neighbours 1 Si at 1.68 Å, 1 Ca at 2.37 Å
O ×8; neighbours 2 Ca at 2.97 Å
Volume 90.9 Å³ per formula unit, formation energy −13.90 eV per formula unit

CaSiO3
Space group C2/c (No. 15), 120 atoms in the conventional cell
Cell: a = 6.808 Å, b = 11.814 Å, c = 19.529 Å, β = 90.67 °
Ca ×4; neighbours 8 O at 2.30–2.62 Å
Ca ×4; neighbours 8 O at 2.27–2.62 Å
Ca ×8; neighbours 8 O at 2.27–2.61 Å
Ca ×4; neighbours 8 O at 2.30–2.66 Å
Ca ×4; neighbours 8 O at 2.27–2.64 Å
Si ×8; neighbours 4 O at 1.58–1.66 Å
Si ×8; neighbours 4 O at 1.58–1.66 Å
Si ×8; neighbours 4 O at 1.58–1.66 Å
O ×8; neighbours 2 Si at 1.66 Å, 2 Ca at 2.56 Å
O ×8; neighbours 1 Si at 1.59 Å, 3 Ca at 2.30–2.61 Å
O ×8; neighbours 2 Si at 1.66 Å, 2 Ca at 2.55–2.59 Å
O ×8; neighbours 2 Si at 1.66 Å, 2 Ca at 2.55–2.58 Å
O ×8; neighbours 1 Si at 1.58 Å, 3 Ca at 2.27–2.66 Å
O ×8; neighbours 1 Si at 1.58 Å, 3 Ca at 2.27–2.61 Å
O ×8; neighbours 1 Si at 1.58 Å, 3 Ca at 2.27–2.64 Å
O ×8; neighbours 1 Si at 1.59 Å, 3 Ca at 2.30–2.62 Å
O ×8; neighbours 1 Si at 1.58 Å, 3 Ca at 2.27–2.62 Å
Volume 65.4 Å³ per formula unit, formation energy −16.99 eV per formula unit

Ca3SiO5
Space group P-1 (No. 2), 162 atoms in the conventional cell
Cell: a = 11.593 Å, b = 13.603 Å, c = 14.161 Å, α = 104.81 °, β = 90.17 °, γ = 94.50 °
Ca: neighbours 6 to 7 O at 2.26–3.11 Å
Si: neighbours 4 O at 1.62–1.67 Å
O: neighbours 3 to 6 Ca at 2.26–3.11 Å, 0 to 1 Si at 1.62–1.67 Å
Volume 119.5 Å³ per formula unit, formation energy −30.56 eV per formula unit